# Crystal structures (calculated, from a machine-learned potential, ±0.9 kcal/mol per atom)

KPtS2O9
Space group P-1 (No. 2), 26 atoms in the conventional cell
Cell: a = 6.965 Å, b = 7.443 Å, c = 7.455 Å, α = 102.23 °, β = 112.50 °, γ = 91.41 °
K ×2 at 0.7837 0.0779 0.3002; neighbours 10 O at 2.69–3.27 Å
Pt ×2 at 0.8530 0.5603 0.8747; neighbours 5 O at 1.99 Å, 1 Pt at 2.52 Å
S ×2 at 0.7782 0.1479 0.8452; neighbours 4 O at 1.43–1.54 Å
S ×2 at 0.8106 0.5881 0.2735; neighbours 4 O at 1.43–1.54 Å
O ×2 at 0.6731 0.3235 0.8124; neighbours 1 S at 1.53 Å, 1 Pt at 2.00 Å
O ×2 at 0.0401 0.7948 0.9463; neighbours 1 S at 1.54 Å, 1 Pt at 2.00 Å, 1 K at 2.86 Å
O ×2 at 0.6329 0.0211 0.8641; neighbours 1 S at 1.43 Å, 2 K at 2.69–2.94 Å
O ×2 at 0.8559 0.0822 0.6944; neighbours 1 S at 1.43 Å, 2 K at 2.78–2.79 Å
O ×2 at 0.7559 0.6697 0.0891; neighbours 1 S at 1.54 Å, 1 Pt at 1.99 Å, 1 K at 3.07 Å
O ×2 at 0.9588 0.4491 0.6675; neighbours 1 S at 1.54 Å, 1 Pt at 1.99 Å, 1 K at 3.27 Å
O ×2 at 0.6803 0.4188 0.2268; neighbours 1 S at 1.43 Å, 1 K at 2.76 Å
O ×2 at 0.8079 0.7351 0.4313; neighbours 1 S at 1.43 Å, 2 K at 2.88–2.91 Å
O ×2 at 0.6204 0.6449 0.6677; neighbours 1 Pt at 1.99 Å
Volume 173.3 Å³ per formula unit, formation energy −351 kcal/mol

---

KPuO3
Space group Pm-3m (No. 221), 5 atoms in the conventional cell
Cell: a = 4.235 Å
K ×1 at 0.5000 0.5000 0.5000; neighbours 12 O at 2.99 Å
Pu ×1 at 0.0000 0.0000 0.0000; neighbours 6 O at 2.12 Å
O ×3 at 0.0000 0.0000 0.5000; neighbours 2 Pu at 2.12 Å, 4 K at 2.99 Å
Volume 76.0 Å³ per formula unit, formation energy −325 kcal/mol
Same arrangement of atoms: CsPaO3, TbGeO3, CsScBr3, CaRhO3

---

K2Pu2O5
Space group P4/mmm (No. 123), 9 atoms in the conventional cell
Cell: a = 4.278 Å, c = 8.599 Å
K ×1 at 0.5000 0.5000 0.0000; neighbours 8 O at 2.83 Å
K ×1 at 0.5000 0.5000 0.5000; neighbours 12 O at 3.03–3.25 Å
Pu ×2 at 0.0000 0.0000 0.7477; neighbours 5 O at 2.13–2.16 Å
O ×4 at 0.5000 0.0000 0.7846; neighbours 2 Pu at 2.16 Å, 4 K at 2.83–3.25 Å
O ×1 at 0.0000 0.0000 0.5000; neighbours 2 Pu at 2.13 Å, 4 K at 3.03 Å
Volume 157.4 Å³ per formula unit, formation energy −581 kcal/mol
Same arrangement of atoms: Ba2Sc2O5, Rb2U2O5, Ba2V2O5, Eu2Ti2O5

---

K2PuO4
Space group I4/mmm (No. 139), 14 atoms in the conventional cell
Cell: a = 4.285 Å, c = 12.982 Å
K ×4 at 0.5000 0.5000 0.8523; neighbours 9 O at 2.68–3.03 Å
Pu ×2 at 0.0000 0.0000 0.0000; neighbours 6 O at 1.89–2.14 Å
O ×4 at 0.5000 0.5000 0.6456; neighbours 1 Pu at 1.89 Å, 5 K at 2.68–3.03 Å
O ×4 at 0.5000 0.0000 0.5000; neighbours 2 Pu at 2.14 Å, 4 K at 2.88 Å
Volume 119.2 Å³ per formula unit, formation energy −407 kcal/mol
Same arrangement of atoms: Cs2CrCl4, Rb2MnCl4, Cs2TmCl4, K2MnF4

* * *

# Crystal structures (±0.03 eV per atom)

### RbKO
Space group P4/nmm (No. 129), 6 atoms in the conventional cell, origin choice 2
Cell: a = 4.565 Å, c = 6.688 Å
K ×2 at 0.2500 0.2500 0.3912; neighbours 5 O at 2.48–3.39 Å
Rb ×2 at 0.2500 0.7500 0.0000; neighbours 4 O at 2.79 Å
O ×2 at 0.2500 0.2500 0.7614; neighbours 5 K at 2.48–3.39 Å, 4 Rb at 2.79 Å
Volume 69.7 Å³ per formula unit, formation energy -3.18 eV per formula unit

### RbKS2O8
Space group P2_1/c (No. 14), 48 atoms in the conventional cell
Cell: a = 6.983 Å, b = 13.699 Å, c = 7.804 Å, β = 92.14 °
K ×4 at 0.8808 0.5376 0.2547; neighbours 11 O at 2.77–3.40 Å
Rb ×4 at 0.5056 0.7355 0.4628; neighbours 11 O at 2.91–3.72 Å
S ×4 at 0.6210 0.0099 0.2827; neighbours 4 O at 1.44–1.51 Å
S ×4 at 0.9994 0.7943 0.1966; neighbours 4 O at 1.44–1.51 Å
O ×4 at 0.9931 0.8643 0.0589; neighbours 1 S at 1.44 Å, 2 K at 2.81–2.90 Å, 1 Rb at 3.72 Å
O ×4 at 0.1758 0.7315 0.1998; neighbours 1 S at 1.50 Å, 2 Rb at 3.03 Å, 1 K at 3.40 Å
O ×4 at 0.0599 0.8411 0.3652; neighbours 1 S at 1.51 Å, 1 K at 2.88 Å, 1 Rb at 3.49 Å
O ×4 at 0.5047 0.5898 0.1760; neighbours 1 S at 1.45 Å, 1 K at 2.77 Å, 2 Rb at 2.92–3.00 Å
O ×4 at 0.7790 0.9955 0.4032; neighbours 1 S at 1.44 Å, 2 K at 2.78–2.84 Å
O ×4 at 0.4898 0.0815 0.7559; neighbours 1 S at 1.50 Å, 2 Rb at 3.03 Å, 1 K at 3.18 Å
O ×4 at 0.6874 0.0194 0.1014; neighbours 1 S at 1.51 Å, 2 K at 3.17–3.19 Å, 1 Rb at 3.28 Å
O ×4 at 0.8260 0.7375 0.2085; neighbours 1 S at 1.45 Å, 1 K at 2.79 Å, 2 Rb at 2.91–3.05 Å
Volume 186.5 Å³ per formula unit, formation energy -18.54 eV per formula unit